Crystal structures (calculated, from a machine-learned potential, ±1.2 kcal/mol per atom)

### BaZnV4O8
Space group P-31m (No. 162), 14 atoms in the conventional cell
Cell: a = 5.378 Å, c = 7.226 Å
Ba ×1 at 0.0000 0.0000 0.0000; neighbours 12 O at 2.89–3.10 Å
V ×4 at 0.3333 0.6667 0.7432; neighbours 4 O at 1.86–1.90 Å
Zn ×1 at 0.0000 0.0000 0.5000; neighbours 6 O at 2.13 Å
O ×6 at 0.3167 0.3167 0.6776; neighbours 2 V at 1.90 Å, 1 Zn at 2.13 Å, 1 Ba at 2.89 Å
O ×2 at 0.3333 0.6667 0.0000; neighbours 2 V at 1.86 Å, 3 Ba at 3.10 Å
Volume 181.0 Å³ per formula unit, formation energy -748 kcal/mol
Same arrangement of atoms: BaCaV4O8, BaMgCo4O8, BaZnFe4O8, BaMgFe4O8

### Sm3Ni7B2
Space group P-6m2 (No. 187), 12 atoms in the conventional cell
Cell: a = 5.192 Å, c = 7.169 Å
Sm ×1 at 0.6667 0.3333 0.5000; neighbours 15 Ni at 3.00–3.41 Å, 5 Sm at 3.00–3.58 Å
Sm ×1 at 0.6667 0.3333 0.0000; neighbours 12 Ni at 2.94 Å, 6 B at 3.00 Å, 8 Sm at 3.58–4.67 Å
Sm ×1 at 0.0000 0.0000 0.5000; neighbours 9 Ni at 2.70–3.00 Å, 9 Sm at 3.00–4.67 Å
Ni ×6 at 0.6573 0.8286 0.1912; neighbours 2 B at 2.00–2.06 Å, 6 Ni at 2.52–2.74 Å, 5 Sm at 2.70–3.41 Å
Ni ×1 at 0.3333 0.6667 0.5000; neighbours 6 Ni at 2.65 Å, 6 Sm at 3.00 Å
B ×1 at 0.0000 0.0000 0.0000; neighbours 6 Ni at 2.06 Å, 3 Sm at 3.00 Å
B ×1 at 0.3333 0.6667 0.0000; neighbours 6 Ni at 2.00 Å, 3 Sm at 3.00 Å
Volume 167.4 Å³ per formula unit, formation energy -100 kcal/mol

### Ta2CrFe
Space group Fm-3m (No. 225), 16 atoms in the conventional cell
Cell: a = 6.130 Å
Ta ×8 at 0.2500 0.7500 0.7500; neighbours 4 Cr at 2.65 Å, 4 Fe at 2.65 Å, 6 Ta at 3.06 Å
Cr ×4 at 0.5000 0.5000 0.5000; neighbours 8 Ta at 2.65 Å, 6 Fe at 3.06 Å
Fe ×4 at 0.0000 0.0000 0.0000; neighbours 8 Ta at 2.65 Å, 6 Cr at 3.06 Å
Volume 57.6 Å³ per formula unit, formation energy -10 kcal/mol
Same arrangement of atoms: Ti2ReRh, MgErAg2, LiPdIn2, CaAg2Cd